Crystal structures (computed, ±5 kJ/mol per atom)

### Ba4Au8P15
Space group Pbcn (No. 60), 216 atoms in the conventional cell
Cell: a = 14.581 Å, b = 10.428 Å, c = 28.929 Å
Ba ×4 at 0.0000 0.0000 0.0000; neighbours 8 Au at 3.29–3.50 Å, 12 P at 3.35–3.48 Å
Ba ×4 at 0.0000 0.4948 0.2500; neighbours 14 P at 3.21–3.43 Å, 6 Au at 3.33–3.45 Å
Ba ×8 at 0.3773 0.5048 0.1862; neighbours 15 P at 3.35–3.99 Å, 8 Au at 3.39–4.10 Å, 2 Ba at 5.14–5.21 Å
Ba ×8 at 0.1234 0.4893 0.0598; neighbours 8 Au at 3.34–4.19 Å, 15 P at 3.44–3.99 Å, 2 Ba at 5.00–5.21 Å
Ba ×8 at 0.2472 0.2424 0.3750; neighbours 9 Au at 3.42–4.05 Å, 14 P at 3.44–3.91 Å, 2 Ba at 5.21 Å
P ×8 at 0.0064 0.3119 0.1609; neighbours 2 P at 2.18–2.30 Å, 2 Au at 2.39–2.52 Å, 4 Ba at 3.21–3.91 Å
P ×8 at 0.4925 0.1897 0.3431; neighbours 2 P at 2.19–2.23 Å, 2 Au at 2.48 Å, 4 Ba at 3.38–3.99 Å
P ×8 at 0.6859 0.3023 0.9971; neighbours 2 P at 2.17–2.27 Å, 2 Au at 2.48–2.54 Å, 4 Ba at 3.41–3.89 Å
P ×8 at 0.1889 0.8098 0.9989; neighbours 2 P at 2.17–2.27 Å, 2 Au at 2.48–2.52 Å, 4 Ba at 3.39–3.90 Å
P ×8 at 0.5012 0.3230 0.0968; neighbours 2 P at 2.21–2.23 Å, 2 Au at 2.48 Å, 3 Ba at 3.35–3.85 Å
P ×8 at 0.2429 0.2435 0.1245; neighbours 2 P at 2.22–2.31 Å, 2 Au at 2.42 Å, 4 Ba at 3.53–3.80 Å
P ×8 at 0.5684 0.8049 0.0290; neighbours 2 P at 2.21–2.27 Å, 2 Au at 2.46 Å, 4 Ba at 3.44–3.86 Å
P ×8 at 0.5941 0.4880 0.1064; neighbours 1 P at 2.21 Å, 3 Au at 2.46 Å, 4 Ba at 3.37–3.92 Å
P ×8 at 0.2126 0.5016 0.2965; neighbours 1 P at 2.20 Å, 3 Au at 2.42–2.49 Å, 4 Ba at 3.38–3.99 Å
P ×8 at 0.1824 0.6720 0.2543; neighbours 2 P at 2.20–2.26 Å, 2 Au at 2.40–2.50 Å, 3 Ba at 3.24–3.87 Å
P ×8 at 0.1201 0.4854 0.4406; neighbours 1 P at 2.21 Å, 3 Au at 2.41–2.44 Å, 4 Ba at 3.46–3.81 Å
P ×8 at 0.1490 0.3696 0.1703; neighbours 2 P at 2.18–2.31 Å, 2 Au at 2.44–2.57 Å, 4 Ba at 3.43–3.85 Å
P ×8 at 0.5499 0.6934 0.2216; neighbours 2 P at 2.19–2.30 Å, 2 Au at 2.45–2.48 Å, 3 Ba at 3.33–3.48 Å
P ×8 at 0.1618 0.1254 0.0758; neighbours 2 P at 2.22–2.27 Å, 2 Au at 2.47–2.52 Å, 4 Ba at 3.47–3.86 Å
P ×8 at 0.0650 0.7888 0.2830; neighbours 2 P at 2.19–2.26 Å, 1 Au at 2.43 Å, 4 Ba at 3.35–3.85 Å
Au ×8 at 0.1865 0.3104 0.2496; neighbours 4 P at 2.40–2.48 Å, 4 Ba at 3.33–3.90 Å
Au ×8 at 0.0007 0.1811 0.0932; neighbours 4 P at 2.39–2.47 Å, 4 Ba at 3.29–3.80 Å
Au ×8 at 0.3812 0.4966 0.3093; neighbours 4 P at 2.43–2.49 Å, 4 Ba at 3.53–3.80 Å
Au ×8 at 0.5498 0.1837 0.0316; neighbours 4 P at 2.44–2.54 Å, 4 Ba at 3.34–4.05 Å
Au ×8 at 0.8994 0.4945 0.1420; neighbours 4 P at 2.41–2.52 Å, 4 Ba at 3.42–4.04 Å
Au ×8 at 0.7163 0.4897 0.0476; neighbours 4 P at 2.41–2.52 Å, 4 Ba at 3.44–3.89 Å
Au ×8 at 0.6525 0.1162 0.3284; neighbours 4 P at 2.44–2.57 Å, 4 Ba at 3.42–4.10 Å
Au ×8 at 0.1603 0.8842 0.0791; neighbours 4 P at 2.42–2.52 Å, 4 Ba at 3.38–4.19 Å
Volume 549.8 Å³ per formula unit, formation energy -1252 kJ/mol

### Ba2AuP
Space group C2 (No. 5), 8 atoms in the conventional cell
Cell: a = 9.314 Å, b = 7.655 Å, c = 4.686 Å, β = 119.76 °
Ba ×4 at 0.2409 0.8743 0.2395; neighbours 3 P at 3.27–3.32 Å, 3 Au at 3.29–3.31 Å, 8 Ba at 3.90–4.69 Å
P ×2 at 0.5000 0.5456 0.5000; neighbours 1 Au at 2.60 Å, 6 Ba at 3.27–3.32 Å
Au ×2 at 0.5000 0.2062 0.5000; neighbours 1 P at 2.60 Å, 6 Ba at 3.29–3.31 Å
Volume 145.0 Å³ per formula unit, formation energy -310 kJ/mol

### Ba2PtAu
Space group Amm2 (No. 38), 8 atoms in the conventional cell
Cell: a = 4.717 Å, b = 4.413 Å, c = 11.754 Å
Ba ×2 at 0.0000 0.0000 0.8611; neighbours 4 Au at 3.32 Å, 3 Pt at 3.35 Å, 10 Ba at 4.01–4.72 Å
Ba ×2 at 0.5000 0.5000 0.6374; neighbours 4 Pt at 3.31 Å, 3 Au at 3.32–3.39 Å, 10 Ba at 4.01–4.72 Å
Pt ×2 at 0.0000 0.0000 0.5755; neighbours 2 Au at 2.94 Å, 7 Ba at 3.31–3.36 Å
Au ×2 at 0.5000 0.5000 0.9261; neighbours 2 Pt at 2.94 Å, 7 Ba at 3.32–3.39 Å
Volume 122.3 Å³ per formula unit, formation energy -255 kJ/mol

### BaAu2Sb2
Space group P2_1/m (No. 11), 10 atoms in the conventional cell
Cell: a = 4.879 Å, b = 4.748 Å, c = 11.037 Å, β = 91.09 °
Ba ×2 at 0.2615 0.7500 0.7563; neighbours 9 Au at 3.37–4.29 Å, 9 Sb at 3.53–4.08 Å, 4 Ba at 4.75–4.88 Å
Sb ×2 at 0.2488 0.2500 0.5017; neighbours 4 Au at 2.80–2.85 Å, 4 Ba at 3.68–3.75 Å
Sb ×2 at 0.1967 0.7500 0.1246; neighbours 5 Au at 2.69–2.80 Å, 5 Ba at 3.53–4.08 Å
Au ×2 at 0.3089 0.2500 0.0005; neighbours 4 Sb at 2.80 Å, 2 Au at 3.02 Å, 4 Ba at 3.37–3.90 Å
Au ×2 at 0.7509 0.2500 0.6326; neighbours 5 Sb at 2.69–2.85 Å, 5 Ba at 3.65–4.29 Å
Volume 127.8 Å³ per formula unit, formation energy -308 kJ/mol

* * *

Crystal structures (±0.05 eV per atom)

### BaAuSb
Space group P2_1 (No. 4), 6 atoms in the conventional cell
Cell: a = 5.302 Å, b = 6.958 Å, c = 5.430 Å, β = 101.42 °
Ba ×2 at 0.3512 0.7500 0.6686; neighbours 6 Au at 3.32–4.13 Å, 5 Sb at 3.46–3.58 Å, 8 Ba at 4.37–5.30 Å
Sb ×2 at 0.7690 0.7500 0.2450; neighbours 2 Au at 2.63 Å, 5 Ba at 3.46–3.58 Å
Au ×2 at 0.0023 0.5001 0.0017; neighbours 2 Sb at 2.63 Å, 6 Ba at 3.32–4.13 Å
Volume 98.2 Å³ per formula unit, formation energy -2.42 eV per formula unit

---

### Ba2AuSb
Space group Fm-3m (No. 225), 16 atoms in the conventional cell
Cell: a = 8.156 Å
Ba ×8 at 0.7500 0.2500 0.7500; neighbours 4 Sb at 3.53 Å, 4 Au at 3.53 Å, 6 Ba at 4.08 Å
Sb ×4 at 0.0000 0.0000 0.0000; neighbours 8 Ba at 3.53 Å
Au ×4 at 0.5000 0.5000 0.5000; neighbours 8 Ba at 3.53 Å
Volume 135.6 Å³ per formula unit, formation energy -4.10 eV per formula unit